Crystal structures (calculated, ±0.03 eV/atom)

MgZnRe2O8
Space group P1 (No. 1), 12 atoms in the conventional cell
Cell: a = 5.032 Å, b = 5.493 Å, c = 7.507 Å, α = 88.30 °, β = 78.22 °, γ = 64.21 °
Mg ×1 at 0.3246 0.3241 0.2311; neighbours 4 O at 1.92–1.97 Å
Zn ×1 at 0.0606 0.9584 0.0463; neighbours 5 O at 1.98–2.26 Å
Re ×1 at 0.3455 0.3369 0.7212; neighbours 4 O at 1.70–1.75 Å
Re ×1 at 0.6603 0.6758 0.2656; neighbours 4 O at 1.70–1.94 Å
O ×1 at 0.5985 0.7422 0.4941; neighbours 1 Re at 1.70 Å
O ×1 at 0.3055 0.3449 0.4946; neighbours 1 Re at 1.75 Å, 1 Mg at 1.96 Å
O ×1 at 0.3558 0.6535 0.1540; neighbours 1 Re at 1.94 Å, 1 Mg at 1.94 Å, 1 Zn at 1.98 Å
O ×1 at 0.2666 0.0889 0.8356; neighbours 1 Re at 1.74 Å, 1 Zn at 2.00 Å
O ×1 at 0.1074 0.6457 0.8381; neighbours 1 Re at 1.72 Å, 1 Zn at 2.26 Å
O ×1 at 0.7065 0.2692 0.7291; neighbours 1 Re at 1.70 Å
O ×1 at 0.6503 0.9779 0.1358; neighbours 1 Re at 1.89 Å, 1 Mg at 1.92 Å, 1 Zn at 1.99 Å
O ×1 at 0.9515 0.3159 0.1943; neighbours 1 Re at 1.89 Å, 1 Mg at 1.97 Å, 1 Zn at 2.08 Å
Volume 182.5 Å³ per formula unit, formation energy -1.665 eV/atom

Na3CoO3
Space group Cmcm (No. 63), 28 atoms in the conventional cell
Cell: a = 8.261 Å, b = 10.173 Å, c = 4.698 Å
Na ×4 at 0.5000 0.0984 0.2500; neighbours 5 O at 2.30–2.56 Å
Na ×8 at 0.2255 0.8924 0.2500; neighbours 5 O at 2.28–2.83 Å
Co ×4 at 0.5000 0.6977 0.2500; neighbours 3 O at 1.76–1.78 Å
O ×4 at 0.5000 0.8725 0.2500; neighbours 1 Co at 1.78 Å, 5 Na at 2.28–2.37 Å
O ×8 at 0.1917 0.8775 0.7500; neighbours 1 Co at 1.76 Å, 5 Na at 2.36–2.83 Å
Volume 98.7 Å³ per formula unit, formation energy -1.490 eV/atom

KCaNb2O6F
Space group Ima2 (No. 46), 44 atoms in the conventional cell
Cell: a = 7.324 Å, b = 10.643 Å, c = 7.564 Å
K ×4 at 0.0000 0.5000 0.4956; neighbours 2 F at 2.46 Å, 6 O at 2.73–2.76 Å
Ca ×4 at 0.2500 0.7709 0.2636; neighbours 2 F at 2.15 Å, 6 O at 2.43–3.07 Å
Nb ×4 at 0.2500 0.2408 0.2698; neighbours 6 O at 1.85–2.15 Å
Nb ×4 at 0.0000 0.5000 0.0173; neighbours 6 O at 1.88–2.13 Å
O ×8 at 0.9478 0.8713 0.3073; neighbours 2 Nb at 1.90–2.13 Å, 1 Ca at 2.48 Å, 1 K at 2.75 Å
O ×4 at 0.2500 0.1907 0.9951; neighbours 2 Nb at 1.85–2.15 Å, 2 K at 2.73 Å
O ×8 at 0.4439 0.3737 0.1817; neighbours 2 Nb at 1.88–2.11 Å, 1 K at 2.76 Å, 1 Ca at 2.79 Å
O ×4 at 0.7500 0.4375 0.9836; neighbours 2 Nb at 1.96 Å, 2 Ca at 2.43–3.07 Å
F ×4 at 0.7500 0.3451 0.4971; neighbours 2 Ca at 2.15 Å, 2 K at 2.46 Å
Volume 147.4 Å³ per formula unit, formation energy -3.097 eV/atom